Crystal structures of K6MgSb2O8 (computed, ±3 kcal/mol)

1) P1, 303.8 Å³ per formula unit, relative energy 17.6 kcal/mol; a = 6.386 Å, b = 6.563 Å, c = 7.633 Å, α = 80.5 °, β = 88.0 °, γ = 74.3 °
   K: 4 to 6 O at 2.56–3.37 Å
   Mg: 4 O at 1.86–2.10 Å, 1 Sb at 2.58 Å
   Sb: 3 to 6 O at 1.92–2.14 Å, 0 to 1 Mg at 2.58 Å
   O: 0 to 2 Sb at 1.92–2.14 Å, 3 to 6 K at 2.56–3.37 Å, 0 to 1 Mg at 1.86–2.10 Å

2) P1, 317.4 Å³ per formula unit, relative energy 0.0 kcal/mol; a = 5.882 Å, b = 6.703 Å, c = 9.118 Å, α = 77.9 °, β = 72.7 °, γ = 68.6 °
   K: 4 to 6 O at 2.48–3.53 Å, 0 to 1 Sb at 3.24 Å
   Mg: 4 O at 1.91–2.06 Å, 1 Sb at 2.63 Å
   Sb: 3 to 6 O at 1.93–2.14 Å, 0 to 1 Mg at 2.63 Å, 0 to 1 K at 3.24 Å
   O: 0 to 1 Mg at 1.91–2.06 Å, 1 to 2 Sb at 1.93–2.14 Å, 3 to 5 K at 2.48–3.53 Å

Relaxed crystal structures (±0.03 eV per atom)

Li5Sm3Sb2O12
Space group P1 (No. 1), 88 atoms in the conventional cell
Cell: a = 10.801 Å, b = 10.847 Å, c = 10.864 Å, α = 109.97 °, β = 109.04 °, γ = 109.24 °
Li: neighbours 4 to 6 O at 1.77–2.48 Å
Sm: neighbours 8 O at 2.31–2.81 Å
Sb: neighbours 6 O at 1.95–2.04 Å
O: neighbours 1 to 3 Li at 1.77–2.48 Å, 1 Sb at 1.95–2.04 Å, 2 Sm at 2.31–2.81 Å
Volume 245.5 Å³ per formula unit, formation energy -59.02 eV per formula unit

LiSr3SbO6
Space group R-3c (No. 167), 66 atoms in the conventional cell
Cell: a = 9.723 Å, c = 11.154 Å
Sr ×18 at 0.3140 0.9807 0.5833; neighbours 8 O at 2.46–2.85 Å
Li ×6 at 0.0000 0.0000 0.2500; neighbours 6 O at 2.28 Å
Sb ×6 at 0.6667 0.3333 0.3333; neighbours 6 O at 1.99 Å
O ×36 at 0.5142 0.1576 0.4379; neighbours 1 Sb at 1.99 Å, 1 Li at 2.28 Å, 4 Sr at 2.46–2.85 Å
Volume 152.2 Å³ per formula unit, formation energy -29.95 eV per formula unit
Same arrangement of atoms: Ca3CoRhO6, NaBa3TaO6, NaBa3RuO6, AgBa3US6

Li3QSb2 in P-3m1 (No. 164): Q = La, Ce, Nd, Sm and Ho (±5 kJ/mol per atom)

| compound | a (Å) | c (Å) | volume per formula unit (Å³) | Q–Sb distance (Å) | formation energy (kJ/mol) |
| --- | --- | --- | --- | --- | --- |
| Li3LaSb2 | 4.597 | 7.396 | 135.4 | 3.27 | -579 |
| Li3CeSb2 | 4.569 | 7.335 | 132.6 | 3.24 | -567 |
| Li3NdSb2 | 4.542 | 7.256 | 129.6 | 3.20 | -568 |
| Li3SmSb2 | 4.527 | 7.205 | 127.9 | 3.18 | -564 |
| Li3HoSb2 | 4.488 | 7.094 | 123.7 | 3.12 | -555 |

Relaxed crystal structure (±0.7 kcal/mol per atom)

Li7SbO6
Space group P1 (No. 1), 14 atoms in the conventional cell
Cell: a = 5.306 Å, b = 5.377 Å, c = 5.780 Å, α = 63.50 °, β = 64.30 °, γ = 60.89 °
Li ×1 at 0.1029 0.7390 0.6232
Li ×1 at 0.4777 0.1468 0.6174
Li ×1 at 0.3487 0.3494 0.9919
Li ×1 at 0.6174 0.6360 0.0563
Li ×1 at 0.4962 0.8998 0.3690
Li ×1 at 0.9133 0.2406 0.3536
Li ×1 at 0.7989 0.5013 0.6198
Sb ×1 at 0.0048 0.9870 0.0055
O ×1 at 0.0883 0.3621 0.7932
O ×1 at 0.2324 0.9130 0.2388
O ×1 at 0.6319 0.2166 0.2319
O ×1 at 0.3821 0.7661 0.7677
O ×1 at 0.7850 0.0981 0.7449
O ×1 at 0.8914 0.6332 0.2296
Volume 123.9 Å³ per formula unit, formation energy -681 kcal/mol

Crystal structures of MgSb2O4 (±5 kJ/mol)

A) P1, 113.3 Å³ per formula unit, energy above the lowest 121.9 kJ/mol; a = 6.396 Å, b = 7.084 Å, c = 16.636 Å, α = 90.3 °, β = 91.8 °, γ = 115.5 °
   Mg: 4 to 5 O at 1.92–2.54 Å
   Sb: 3 to 4 O at 1.89–2.44 Å
   O: 1 to 2 Sb at 1.89–2.44 Å, 0 to 2 Mg at 1.92–2.54 Å
B) P4_2/mbc, 105.1 Å³ per formula unit, energy above the lowest 0.0 kJ/mol; a = 8.433 Å, c = 5.910 Å
   Mg: 6 O at 2.05–2.11 Å
   Sb: 3 O at 1.92–1.99 Å
   O: 1 to 2 Sb at 1.92–1.99 Å, 1 to 2 Mg at 2.05–2.11 Å
C) P1, 110.9 Å³ per formula unit, energy above the lowest 147.0 kJ/mol; a = 6.214 Å, b = 6.661 Å, c = 17.061 Å, α = 97.7 °, β = 91.5 °, γ = 107.6 °
   Mg: 4 to 5 O at 1.92–2.22 Å
   Sb: 3 to 4 O at 1.91–2.31 Å
   O: 0 to 2 Mg at 1.92–2.22 Å, 1 to 3 Sb at 1.91–2.31 Å
D) C2/m, 99.5 Å³ per formula unit, energy above the lowest 91.8 kJ/mol; a = 10.140 Å, b = 3.230 Å, c = 6.752 Å, β = 115.9 °
   Mg: 6 O at 2.07–2.14 Å
   Sb: 3 O at 1.99–2.07 Å
   O: 1 to 2 Sb at 1.99–2.07 Å, 1 to 2 Mg at 2.07–2.14 Å
E) P1, 109.4 Å³ per formula unit, energy above the lowest 126.5 kJ/mol; a = 6.534 Å, b = 7.076 Å, c = 19.872 Å, α = 85.2 °, β = 86.9 °, γ = 73.1 °
   Mg: 4 to 5 O at 1.94–2.16 Å
   Sb: 3 to 4 O at 1.89–2.42 Å
   O: 1 to 3 Sb at 1.89–2.42 Å, 0 to 2 Mg at 1.94–2.16 Å
F) C2/m, 111.8 Å³ per formula unit, energy above the lowest 105.1 kJ/mol; a = 15.274 Å, b = 3.206 Å, c = 4.806 Å, β = 108.2 °
   Mg: 6 O at 2.08–2.11 Å
   Sb: 3 O at 1.88–2.00 Å
   O: 1 to 2 Sb at 1.88–2.00 Å, 1 to 2 Mg at 2.08–2.11 Å
G) P1, 111.9 Å³ per formula unit, energy above the lowest 87.2 kJ/mol; a = 5.460 Å, b = 6.345 Å, c = 7.641 Å, α = 109.2 °, β = 93.2 °, γ = 113.6 °
   Mg: 5 O at 1.96–2.13 Å
   Sb: 3 O at 1.92–2.06 Å
   O: 1 to 2 Sb at 1.92–2.06 Å, 0 to 2 Mg at 1.96–2.13 Å
H) P1, 110.3 Å³ per formula unit, energy above the lowest 87.6 kJ/mol; a = 5.559 Å, b = 6.193 Å, c = 7.195 Å, α = 106.6 °, β = 97.9 °, γ = 106.9 °
   Mg: 5 to 6 O at 1.91–2.36 Å
   Sb: 3 to 4 O at 1.88–2.41 Å
   O: 1 to 2 Sb at 1.88–2.41 Å, 1 to 2 Mg at 1.91–2.36 Å

Crystal structures of LiMg6SbO8 (±2 kcal/mol)

a) Pm, 160.4 Å³ per formula unit, energy above the lowest 0.0 kcal/mol
   Li: 6 O at 2.01–2.39 Å
   Mg: 6 O at 2.02–2.26 Å
   Sb: 5 O at 1.92–2.27 Å
   O: 2 to 6 Mg at 2.02–2.26 Å, 0 to 2 Li at 2.01–2.39 Å, 0 to 2 Sb at 1.92–2.27 Å
b) Pmm2, 162.1 Å³ per formula unit, energy above the lowest 14.1 kcal/mol
   Li: 6 O at 2.10–2.36 Å
   Mg: 6 O at 1.93–2.47 Å
   Sb: 5 O at 1.94–2.17 Å
   O: 0 to 2 Li at 2.10–2.36 Å, 4 to 6 Mg at 1.93–2.47 Å, 0 to 2 Sb at 1.94–2.17 Å

LMg14Sb in P-6m2 (No. 187): L = Na, K and Rb (±5 kJ/mol per atom)

compound,a (Å),c (Å),volume per formula unit (Å³),L–Mg distance (Å),formation energy (kJ/mol)
NaMg14Sb,6.405,10.426,370.4,3.20,-18
KMg14Sb,6.525,10.556,389.3,3.26,91
RbMg14Sb,6.565,10.654,397.6,3.28,151

Crystal structures of LiMg6Sb (±7 meV/atom)

A) Amm2, 176.9 Å³ per formula unit, energy above the lowest 7 meV/atom; a = 5.101 Å, b = 6.232 Å, c = 11.129 Å
   Li (0.000, 0.000, 0.168): 10 Mg at 3.11–3.21 Å, 2 Sb at 3.12 Å
   Mg (0.000, 0.248, 0.416): 8 Mg at 3.09–3.15 Å, 2 Li at 3.17–3.21 Å, 2 Sb at 3.17–3.20 Å
   Mg (0.500, 0.757, 0.083): 8 Mg at 3.03–3.27 Å, 2 Li at 3.11 Å, 2 Sb at 3.15 Å
   Mg (0.500, 0.000, 0.332): 10 Mg at 3.12–3.21 Å, 2 Li at 3.14 Å
   Mg (0.500, 0.500, 0.339): 10 Mg at 3.11–3.27 Å, 2 Sb at 3.20 Å
   Sb (0.000, 0.500, 0.165): 2 Li at 3.12 Å, 10 Mg at 3.15–3.20 Å

B) Amm2, 176.1 Å³ per formula unit, energy above the lowest 0 meV/atom; a = 5.054 Å, b = 6.373 Å, c = 10.932 Å
   Li (0.500, 0.500, 0.333): 2 Sb at 3.09 Å, 10 Mg at 3.11–3.21 Å
   Mg (0.500, 0.244, 0.080): 8 Mg at 3.11–3.27 Å, 2 Li at 3.12–3.21 Å, 2 Sb at 3.17 Å
   Mg (0.500, 0.500, 0.836): 10 Mg at 3.12–3.20 Å, 2 Li at 3.19 Å
   Mg (0.000, 0.248, 0.915): 2 Sb at 3.10–3.23 Å, 8 Mg at 3.11–3.21 Å, 2 Li at 3.11 Å
   Mg (0.000, 0.500, 0.668): 10 Mg at 3.12–3.19 Å, 2 Sb at 3.19 Å
   Sb (0.000, 0.500, 0.171): 2 Li at 3.09 Å, 10 Mg at 3.10–3.23 Å